Relaxed crystal structures (calculated, from a machine-learned potential, ±0.03 eV/atom)

### Li6CuV3P6O24
Space group P1 (No. 1), 40 atoms in the conventional cell
Cell: a = 8.209 Å, b = 8.382 Å, c = 8.390 Å, α = 91.89 °, β = 116.95 °, γ = 118.64 °
Li ×1 at 0.9850 0.0010 0.9952; neighbours 4 O at 2.06–2.22 Å
Li ×1 at 0.5116 0.2605 0.3792; neighbours 6 O at 2.00–2.33 Å
Li ×1 at 0.1045 0.6397 0.5929; neighbours 4 O at 2.04–2.29 Å
Li ×1 at 0.5201 0.7391 0.6202; neighbours 5 O at 2.03–2.19 Å
Li ×1 at 0.0702 0.3990 0.8785; neighbours 5 O at 1.94–2.40 Å
Li ×1 at 0.8605 0.2133 0.2411; neighbours 4 O at 1.96–2.23 Å
V ×1 at 0.2779 0.8570 0.1255; neighbours 6 O at 1.78–2.03 Å
V ×1 at 0.7073 0.6341 0.3578; neighbours 6 O at 1.91–2.07 Å
V ×1 at 0.2895 0.3463 0.6380; neighbours 6 O at 1.91–2.10 Å
Cu ×1 at 0.6819 0.1305 0.8254; neighbours 6 O at 1.88–2.36 Å
P ×1 at 0.2234 0.9408 0.4645; neighbours 4 O at 1.52–1.56 Å
P ×1 at 0.7982 0.5549 0.7590; neighbours 4 O at 1.50–1.55 Å
P ×1 at 0.4969 0.2457 0.0390; neighbours 4 O at 1.51–1.56 Å
P ×1 at 0.4989 0.7359 0.9519; neighbours 4 O at 1.49–1.57 Å
P ×1 at 0.2179 0.4449 0.2494; neighbours 4 O at 1.52–1.55 Å
P ×1 at 0.7716 0.0367 0.5166; neighbours 4 O at 1.53–1.55 Å
O ×1 at 0.7014 0.8292 0.5003; neighbours 1 P at 1.53 Å, 1 V at 2.03 Å, 1 Li at 2.03 Å
O ×1 at 0.6133 0.6914 0.1231; neighbours 1 P at 1.49 Å, 1 V at 1.93 Å
O ×1 at 0.1549 0.8756 0.2562; neighbours 1 P at 1.56 Å, 1 V at 1.84 Å
O ×1 at 0.4237 0.4444 0.3083; neighbours 1 P at 1.53 Å, 1 V at 1.91 Å, 1 Li at 2.00 Å
O ×1 at 0.0217 0.8190 0.4744; neighbours 1 P at 1.52 Å, 1 V at 1.95 Å, 1 Li at 2.04 Å
O ×1 at 0.3880 0.8960 0.5921; neighbours 1 P at 1.52 Å, 2 Li at 2.03–2.29 Å, 1 Cu at 2.11 Å
O ×1 at 0.9901 0.7563 0.9017; neighbours 1 P at 1.54 Å, 1 V at 1.94 Å, 1 Li at 2.20 Å
O ×1 at 0.8113 0.5349 0.5815; neighbours 1 P at 1.55 Å, 1 V at 2.07 Å, 2 Li at 2.08–2.18 Å
O ×1 at 0.6807 0.4157 0.2209; neighbours 1 P at 1.53 Å, 1 V at 1.99 Å, 1 Li at 2.33 Å
O ×1 at 0.3907 0.8282 0.9974; neighbours 1 P at 1.57 Å, 1 V at 1.78 Å
O ×1 at 0.6564 0.8696 0.8993; neighbours 1 P at 1.51 Å, 2 Li at 2.05 Å, 1 Cu at 2.23 Å
O ×1 at 0.2282 0.6048 0.1645; neighbours 1 P at 1.52 Å, 1 V at 2.02 Å, 1 Li at 2.28 Å
O ×1 at 0.8174 0.4039 0.8414; neighbours 1 P at 1.50 Å, 1 Li at 1.98 Å, 1 Cu at 1.98 Å
O ×1 at 0.3260 0.1006 0.0828; neighbours 1 P at 1.56 Å, 1 V at 1.96 Å, 2 Li at 2.17–2.22 Å
O ×1 at 0.6075 0.1614 0.0008; neighbours 1 P at 1.51 Å, 1 Cu at 1.88 Å, 1 Li at 1.96 Å
O ×1 at 0.2886 0.5562 0.7807; neighbours 1 P at 1.56 Å, 2 Li at 2.05–2.18 Å, 1 V at 2.10 Å
O ×1 at 0.2037 0.4697 0.4257; neighbours 1 P at 1.55 Å, 1 V at 2.10 Å, 2 Li at 2.19–2.23 Å
O ×1 at 0.0223 0.2485 0.1064; neighbours 1 P at 1.52 Å, 3 Li at 2.03–2.40 Å, 1 Cu at 2.36 Å
O ×1 at 0.5758 0.0401 0.3652; neighbours 1 P at 1.55 Å, 1 V at 2.03 Å, 1 Li at 2.16 Å
O ×1 at 0.9608 0.1532 0.4852; neighbours 1 P at 1.54 Å, 1 Li at 2.02 Å, 1 V at 2.02 Å
O ×1 at 0.5862 0.5419 0.7073; neighbours 1 P at 1.54 Å, 1 V at 1.94 Å, 1 Li at 2.04 Å
O ×1 at 0.8487 0.1343 0.7172; neighbours 1 P at 1.53 Å, 1 Li at 1.94 Å, 1 Cu at 1.95 Å
O ×1 at 0.3679 0.2899 0.8701; neighbours 1 P at 1.52 Å, 1 V at 1.91 Å
O ×1 at 0.3195 0.1556 0.5141; neighbours 1 P at 1.53 Å, 1 V at 2.05 Å, 1 Li at 2.21 Å
Volume 427.9 Å³ per formula unit, formation energy -2.499 eV/atom

### Li4CuV3P4O16
Space group Pm (No. 6), 28 atoms in the conventional cell
Cell: a = 4.689 Å, b = 5.960 Å, c = 10.220 Å, β = 90.23 °
Li ×2 at 0.9958 0.7378 0.0048; neighbours 6 O at 2.00–2.25 Å
Li ×2 at 0.5000 0.2603 0.4959; neighbours 6 O at 2.00–2.29 Å
V ×1 at 0.5193 0.5000 0.7773; neighbours 6 O at 2.12–2.16 Å
V ×1 at 0.4760 0.0000 0.2208; neighbours 6 O at 1.99–2.11 Å
V ×1 at 0.0202 0.0000 0.7279; neighbours 6 O at 2.11–2.17 Å
Cu ×1 at 0.9501 0.5000 0.2863; neighbours 6 O at 2.09–2.47 Å
P ×1 at 0.9005 0.0000 0.4031; neighbours 4 O at 1.52–1.55 Å
P ×1 at 0.5903 0.0000 0.9117; neighbours 4 O at 1.51–1.55 Å
P ×1 at 0.4278 0.5000 0.0902; neighbours 4 O at 1.51–1.56 Å
P ×1 at 0.0899 0.5000 0.5938; neighbours 4 O at 1.52–1.56 Å
O ×1 at 0.7983 0.0000 0.5450; neighbours 1 P at 1.53 Å, 1 V at 2.14 Å, 2 Li at 2.15 Å
O ×2 at 0.7483 0.8032 0.3316; neighbours 1 P at 1.55 Å, 1 V at 2.07 Å, 1 Li at 2.08 Å, 1 Cu at 2.09 Å
O ×1 at 0.7656 0.5000 0.5988; neighbours 1 P at 1.52 Å, 1 V at 2.16 Å, 2 Li at 2.17 Å
O ×1 at 0.7491 0.5000 0.0842; neighbours 1 P at 1.51 Å, 2 Li at 2.00 Å, 1 Cu at 2.27 Å
O ×2 at 0.7283 0.7959 0.8417; neighbours 1 P at 1.55 Å, 1 Li at 2.11 Å, 2 V at 2.12–2.17 Å
O ×1 at 0.7122 0.0000 0.0523; neighbours 1 P at 1.54 Å, 1 V at 2.05 Å, 2 Li at 2.11 Å
O ×1 at 0.2848 0.5000 0.9541; neighbours 1 P at 1.54 Å, 2 Li at 2.03 Å, 1 V at 2.12 Å
O ×2 at 0.3076 0.2877 0.1604; neighbours 1 P at 1.56 Å, 1 V at 1.99 Å, 1 Li at 2.16 Å, 1 Cu at 2.47 Å
O ×1 at 0.2673 0.0000 0.9073; neighbours 1 P at 1.51 Å, 1 V at 2.16 Å, 2 Li at 2.25 Å
O ×1 at 0.2230 0.0000 0.3906; neighbours 1 P at 1.52 Å, 1 V at 2.11 Å, 2 Li at 2.29 Å
O ×2 at 0.2266 0.2950 0.6656; neighbours 1 P at 1.56 Å, 2 V at 2.11–2.16 Å, 1 Li at 2.17 Å
O ×1 at 0.2124 0.5000 0.4563; neighbours 1 P at 1.52 Å, 2 Li at 2.00 Å, 1 Cu at 2.12 Å
Volume 285.6 Å³ per formula unit, formation energy -2.470 eV/atom

### Li3Cu2S3O12
Space group P2_1/c (No. 14), 80 atoms in the conventional cell
Cell: a = 8.546 Å, b = 8.598 Å, c = 14.458 Å, β = 122.64 °
Li ×4 at 0.6101 0.0607 0.7021; neighbours 4 O at 1.85–2.01 Å
Li ×4 at 0.3109 0.4974 0.3379; neighbours 4 O at 1.93–2.04 Å
Li ×4 at 0.9837 0.7952 0.1514; neighbours 5 O at 2.01–2.26 Å
Cu ×4 at 0.7276 0.0299 0.9314; neighbours 4 O at 2.01–2.28 Å
Cu ×4 at 0.1555 0.9663 0.4005; neighbours 6 O at 1.91–2.31 Å
S ×4 at 0.4291 0.2488 0.5024; neighbours 4 O at 1.45–1.50 Å
S ×4 at 0.7519 0.3641 0.8611; neighbours 4 O at 1.44–1.50 Å
S ×4 at 0.0357 0.1244 0.1715; neighbours 4 O at 1.43–1.49 Å
O ×4 at 0.4268 0.8681 0.4349; neighbours 1 S at 1.46 Å, 1 Li at 1.93 Å, 1 Cu at 2.26 Å
O ×4 at 0.8785 0.8519 0.8896; neighbours 1 S at 1.43 Å, 1 Cu at 2.28 Å
O ×4 at 0.5716 0.6975 0.5931; neighbours 1 S at 1.45 Å, 1 Li at 1.93 Å
O ×4 at 0.1400 0.5689 0.1821; neighbours 1 S at 1.48 Å, 2 Li at 2.01–2.26 Å, 1 Cu at 2.31 Å
O ×4 at 0.4627 0.3784 0.5779; neighbours 1 S at 1.48 Å, 1 Li at 1.96 Å, 1 Cu at 2.03 Å
O ×4 at 0.7475 0.1929 0.8385; neighbours 1 S at 1.50 Å, 1 Cu at 2.01 Å, 2 Li at 2.01–2.22 Å
O ×4 at 0.8542 0.3823 0.9805; neighbours 1 S at 1.46 Å, 1 Cu at 1.91 Å
O ×4 at 0.1676 0.0405 0.2758; neighbours 1 S at 1.49 Å, 1 Li at 1.95 Å, 1 Cu at 1.97 Å
O ×4 at 0.9822 0.2725 0.2001; neighbours 1 S at 1.49 Å, 1 Li at 2.01 Å, 1 Cu at 2.10 Å
O ×4 at 0.2427 0.1804 0.4661; neighbours 1 S at 1.50 Å, 1 Li at 2.01 Å, 1 Cu at 2.02 Å
O ×4 at 0.5685 0.4309 0.8051; neighbours 1 S at 1.44 Å, 1 Li at 1.85 Å
O ×4 at 0.8692 0.0217 0.1115; neighbours 1 S at 1.49 Å, 2 Li at 2.04–2.12 Å, 1 Cu at 2.20 Å
Volume 223.7 Å³ per formula unit, formation energy -1.698 eV/atom

### Li2Cu2S3O12
Space group Pbcn (No. 60), 76 atoms in the conventional cell
Cell: a = 13.018 Å, b = 8.333 Å, c = 8.327 Å
Li ×8 at 0.6878 0.2632 0.2145; neighbours 4 O at 1.88–1.98 Å
Cu ×8 at 0.6030 0.2548 0.5352; neighbours 6 O at 1.95–2.47 Å
S ×4 at 0.5000 0.0395 0.2500; neighbours 4 O at 1.45–1.48 Å
S ×8 at 0.6464 0.4032 0.8883; neighbours 4 O at 1.44–1.49 Å
O ×8 at 0.5420 0.3599 0.9245; neighbours 1 S at 1.44 Å, 1 Cu at 2.11 Å
O ×8 at 0.5563 0.9452 0.1332; neighbours 1 S at 1.45 Å, 1 Cu at 1.95 Å
O ×8 at 0.5774 0.1446 0.3274; neighbours 1 S at 1.48 Å, 1 Li at 1.98 Å, 1 Cu at 1.99 Å
O ×8 at 0.6572 0.4188 0.3830; neighbours 1 S at 1.49 Å, 1 Li at 1.95 Å, 1 Cu at 1.99 Å
O ×8 at 0.6779 0.3429 0.7266; neighbours 1 S at 1.49 Å, 1 Li at 1.96 Å, 1 Cu at 2.01 Å
O ×8 at 0.7182 0.6613 0.5066; neighbours 1 S at 1.46 Å, 1 Li at 1.88 Å, 1 Cu at 2.47 Å
Volume 225.8 Å³ per formula unit, formation energy -1.616 eV/atom

* * *

Relaxed crystal structures (±3 kJ/mol per atom)

### Li5CuSO2
Space group P4/mmm (No. 123), 9 atoms in the conventional cell
Cell: a = 3.786 Å, c = 7.701 Å
Li ×1; neighbours 2 O at 2.04 Å, 4 S at 2.68 Å
Li ×4; neighbours 2 O at 1.92 Å, 2 S at 2.54 Å
Cu ×1; neighbours 2 O at 1.81 Å
S ×1; neighbours 12 Li at 2.54–2.68 Å
O ×2; neighbours 1 Cu at 1.81 Å, 5 Li at 1.92–2.04 Å
Volume 110.4 Å³ per formula unit, formation energy -1427 kJ/mol

---

### LiCu2S3O12
Space group P-1 (No. 2), 36 atoms in the conventional cell
Cell: a = 8.251 Å, b = 8.308 Å, c = 8.348 Å, α = 60.98 °, β = 61.28 °, γ = 89.55 °
Li ×1; neighbours 6 O at 2.15–2.37 Å
Li ×1; neighbours 6 O at 2.14–2.28 Å
Cu ×2; neighbours 6 O at 1.93–2.28 Å
Cu ×2; neighbours 6 O at 1.93–1.98 Å
S ×2; neighbours 4 O at 1.45–1.50 Å
S ×2; neighbours 4 O at 1.43–1.50 Å
S ×2; neighbours 4 O at 1.44–1.49 Å
O ×2; neighbours 1 S at 1.50 Å, 1 Cu at 1.98 Å, 1 Li at 2.23 Å
O ×2; neighbours 1 S at 1.49 Å, 1 Cu at 1.97 Å, 1 Li at 2.37 Å
O ×2; neighbours 1 S at 1.43 Å, 1 Cu at 2.13 Å
O ×2; neighbours 1 S at 1.47 Å, 1 Cu at 1.95 Å
O ×2; neighbours 1 S at 1.45 Å, 1 Li at 2.14 Å, 1 Cu at 2.28 Å
O ×2; neighbours 1 S at 1.48 Å, 1 Cu at 1.96 Å, 1 Li at 2.22 Å
O ×2; neighbours 1 S at 1.50 Å, 1 Cu at 1.98 Å, 1 Li at 2.15 Å
O ×2; neighbours 1 S at 1.47 Å, 1 Cu at 1.93 Å
O ×2; neighbours 1 S at 1.44 Å, 1 Cu at 1.93 Å
O ×2; neighbours 1 S at 1.45 Å, 1 Cu at 1.93 Å
O ×2; neighbours 1 S at 1.46 Å, 1 Cu at 1.96 Å
O ×2; neighbours 1 S at 1.47 Å, 1 Cu at 1.97 Å, 1 Li at 2.28 Å
Volume 209.7 Å³ per formula unit, formation energy -2372 kJ/mol

---

### LiCuSbO4
Space group Cmc2_1 (No. 36), 56 atoms in the conventional cell
Cell: a = 5.721 Å, b = 10.842 Å, c = 9.704 Å
Li ×4; neighbours 4 O at 1.96–2.06 Å
Li ×4; neighbours 4 O at 1.84–2.07 Å
Cu ×8; neighbours 6 O at 1.93–2.46 Å
Sb ×4; neighbours 6 O at 1.97–2.03 Å
Sb ×4; neighbours 6 O at 1.95–1.99 Å
O ×4; neighbours 1 Sb at 1.97 Å, 1 Li at 1.98 Å, 2 Cu at 2.00 Å
O ×4; neighbours 1 Li at 1.84 Å, 2 Cu at 1.93 Å, 1 Sb at 1.95 Å
O ×8; neighbours 2 Sb at 1.98 Å, 1 Li at 2.07 Å, 1 Cu at 2.46 Å
O ×4; neighbours 1 Sb at 2.00 Å, 2 Cu at 2.02 Å, 1 Li at 2.06 Å
O ×4; neighbours 2 Cu at 1.93 Å, 1 Sb at 1.96 Å, 1 Li at 2.01 Å
O ×8; neighbours 1 Li at 1.96 Å, 2 Sb at 1.99–2.03 Å, 1 Cu at 2.36 Å
Volume 75.2 Å³ per formula unit, formation energy -1097 kJ/mol

---

### Li3Cu4SbO8
Space group P-1 (No. 2), 16 atoms in the conventional cell
Cell: a = 5.774 Å, b = 5.861 Å, c = 5.966 Å, α = 116.90 °, β = 115.71 °, γ = 93.49 °
Li ×1; neighbours 6 O at 2.10–2.25 Å
Li ×1; neighbours 6 O at 2.05–2.31 Å
Li ×1; neighbours 4 O at 2.04–2.26 Å
Cu ×1; neighbours 6 O at 1.96–2.32 Å
Cu ×1; neighbours 6 O at 1.95–2.45 Å
Cu ×1; neighbours 6 O at 1.98–2.45 Å
Cu ×1; neighbours 4 O at 1.93–1.99 Å
Sb ×1; neighbours 6 O at 1.98 Å
O ×2; neighbours 1 Sb at 1.99 Å, 2 Cu at 1.99–2.03 Å, 2 Li at 2.05–2.25 Å
O ×2; neighbours 3 Cu at 1.93–2.45 Å, 1 Sb at 1.98 Å, 2 Li at 2.04–2.12 Å
O ×2; neighbours 3 Cu at 1.99–2.45 Å, 1 Sb at 1.99 Å, 2 Li at 2.11–2.26 Å
O ×2; neighbours 3 Cu at 1.95–1.98 Å, 2 Li at 2.10–2.31 Å
Volume 153.7 Å³ per formula unit, formation energy -2179 kJ/mol